## LiFePO4 polymorphs (computed, ±7 meV/atom)

a) Pnma, 71.2 Å³ per formula unit, relative energy 0 meV/atom; a = 10.241 Å, b = 5.968 Å, c = 4.659 Å
   Li: 6 O at 2.07–2.16 Å
   Fe: 6 O at 2.05–2.23 Å
   P: 4 O at 1.52–1.55 Å
   O: 1 P at 1.52–1.55 Å, 1 to 2 Li at 2.07–2.16 Å, 1 to 2 Fe at 2.05–2.23 Å
b) C2, 70.9 Å³ per formula unit, relative energy 98 meV/atom; a = 9.450 Å, b = 4.830 Å, c = 6.212 Å, β = 90.4 °
   Li: 4 O at 1.97–2.20 Å
   Fe: 6 O at 2.07–2.32 Å
   P: 4 O at 1.52–1.58 Å
   O: 1 P at 1.52–1.58 Å, 1 to 2 Fe at 2.07–2.32 Å, 1 Li at 1.97–2.20 Å
c) P2_1/c, 84.3 Å³ per formula unit, relative energy 38 meV/atom; a = 4.970 Å, b = 9.945 Å, c = 8.417 Å, β = 125.9 °
   Li: 4 O at 1.92–2.02 Å
   Fe: 4 O at 1.99–2.03 Å
   P: 4 O at 1.53–1.54 Å
   O: 1 P at 1.53–1.54 Å, 1 Li at 1.92–2.02 Å, 1 Fe at 1.99–2.03 Å
d) Pca2_1, 84.3 Å³ per formula unit, relative energy 37 meV/atom; a = 9.950 Å, b = 4.997 Å, c = 13.557 Å
   Li: 4 O at 1.93–1.98 Å
   Fe: 4 O at 1.99–2.03 Å
   P: 4 O at 1.53 Å
   O: 1 P at 1.53 Å, 1 Li at 1.93–1.98 Å, 1 Fe at 1.99–2.03 Å
e) P-1, 77.3 Å³ per formula unit, relative energy 46 meV/atom; a = 5.865 Å, b = 6.477 Å, c = 8.469 Å, α = 100.4 °, β = 95.3 °, γ = 99.8 °
   Li: 3 to 4 O at 1.85–2.02 Å
   Fe: 5 to 6 O at 2.00–2.32 Å
   P: 4 O at 1.52–1.56 Å
   O: 1 P at 1.52–1.56 Å, 1 to 3 Fe at 2.00–2.32 Å, 0 to 2 Li at 1.85–2.02 Å
f) Pc, 83.4 Å³ per formula unit, relative energy 64 meV/atom; a = 7.767 Å, b = 5.376 Å, c = 8.281 Å, β = 105.2 °
   Li: 4 O at 1.87–2.00 Å
   Fe: 4 O at 1.96–2.08 Å
   P: 4 O at 1.53 Å
   O: 1 P at 1.53 Å, 1 Li at 1.87–2.00 Å, 1 Fe at 1.96–2.08 Å

* * *

## Relaxed crystal structures (±0.03 eV per atom)

FePO4
Space group Cc (No. 9), 96 atoms in the conventional cell
Cell: a = 17.988 Å, b = 4.806 Å, c = 15.151 Å, β = 120.68 °
Fe ×4 at 0.6193 0.8170 0.4978; neighbours 6 O at 1.84–2.20 Å
Fe ×4 at 0.3999 0.8075 0.0235; neighbours 5 O at 1.84–2.11 Å
Fe ×4 at 0.7078 0.3313 0.4644; neighbours 6 O at 1.84–2.28 Å
Fe ×4 at 0.4971 0.1618 0.7543; neighbours 6 O at 1.95–2.23 Å
P ×4 at 0.2063 0.3005 0.3453; neighbours 4 O at 1.45–1.62 Å
P ×4 at 0.5209 0.2969 0.1299; neighbours 4 O at 1.52–1.55 Å
P ×4 at 0.7913 0.7942 0.6450; neighbours 4 O at 1.45–1.59 Å
P ×4 at 0.4884 0.6817 0.8801; neighbours 4 O at 1.50–1.59 Å
O ×4 at 0.7224 0.5604 0.5783; neighbours 1 P at 1.59 Å, 2 Fe at 1.95–2.03 Å
O ×4 at 0.4467 0.2839 0.4436; neighbours 1 P at 1.50 Å, 1 Fe at 1.84 Å
O ×4 at 0.4294 0.1848 0.0539; neighbours 1 P at 1.55 Å, 1 Fe at 1.88 Å
O ×4 at 0.7364 0.0318 0.5666; neighbours 1 P at 1.58 Å, 2 Fe at 1.98–2.09 Å
O ×4 at 0.5580 0.1337 0.2293; neighbours 1 P at 1.52 Å, 1 Fe at 1.95 Å
O ×4 at 0.5845 0.1999 0.4413; neighbours 1 P at 1.59 Å, 2 Fe at 1.99–2.16 Å
O ×4 at 0.5069 0.3929 0.6461; neighbours 1 P at 1.55 Å, 2 Fe at 2.06–2.11 Å
O ×4 at 0.0772 0.7669 0.0826; neighbours 1 P at 1.52 Å, 1 Fe at 1.84 Å
O ×4 at 0.3741 0.2440 0.6371; neighbours 1 P at 1.57 Å, 2 Fe at 2.01–2.05 Å
O ×4 at 0.6872 0.2723 0.7430; neighbours 1 P at 1.45 Å
O ×4 at 0.2292 0.6028 0.3821; neighbours 1 P at 1.54 Å, 1 Fe at 1.84 Å
O ×4 at 0.6317 0.7067 0.3692; neighbours 1 P at 1.62 Å, 3 Fe at 2.14–2.28 Å
O ×4 at 0.3124 0.6733 0.2504; neighbours 1 P at 1.45 Å
O ×4 at 0.5007 0.3661 0.8702; neighbours 1 P at 1.55 Å, 2 Fe at 1.98–2.20 Å
O ×4 at 0.7803 0.3807 0.9359; neighbours 1 P at 1.60 Å, 2 Fe at 1.90–2.09 Å
O ×4 at 0.4418 0.1629 0.2801; neighbours 1 P at 1.50 Å, 1 Fe at 1.99 Å
Volume 70.4 Å³ per formula unit, formation energy -12.26 eV per formula unit

Fe4P2O9
Space group P2_1/c (No. 14), 60 atoms in the conventional cell
Cell: a = 6.532 Å, b = 11.172 Å, c = 9.342 Å, β = 104.14 °
Fe ×4 at 0.5301 0.1329 0.3201; neighbours 6 O at 1.96–2.32 Å
Fe ×4 at 0.9501 0.5947 0.1156; neighbours 5 O at 1.93–2.31 Å
Fe ×4 at 0.7716 0.1186 0.7486; neighbours 6 O at 1.98–2.30 Å
Fe ×4 at 0.8179 0.8973 0.9660; neighbours 6 O at 2.05–2.22 Å
P ×4 at 0.7594 0.8697 0.3142; neighbours 4 O at 1.52–1.56 Å
P ×4 at 0.7052 0.3292 0.5753; neighbours 4 O at 1.52–1.56 Å
O ×4 at 0.5048 0.3942 0.5835; neighbours 1 P at 1.52 Å, 2 Fe at 2.05–2.20 Å
O ×4 at 0.4632 0.3295 0.2587; neighbours 1 P at 1.52 Å, 2 Fe at 2.12–2.29 Å
O ×4 at 0.1617 0.5945 0.5071; neighbours 1 P at 1.55 Å, 3 Fe at 2.19–2.23 Å
O ×4 at 0.8635 0.7844 0.4418; neighbours 1 P at 1.55 Å, 2 Fe at 2.07 Å
O ×4 at 0.8913 0.6186 0.6998; neighbours 1 P at 1.53 Å, 2 Fe at 2.13 Å
O ×4 at 0.7503 0.5579 0.2314; neighbours 4 Fe at 1.93–2.19 Å
O ×4 at 0.8236 0.1924 0.2401; neighbours 1 P at 1.56 Å, 3 Fe at 2.05–2.32 Å
O ×4 at 0.2296 0.4922 0.1030; neighbours 1 P at 1.56 Å, 3 Fe at 2.18–2.31 Å
O ×4 at 0.3270 0.7989 0.4838; neighbours 1 P at 1.53 Å, 2 Fe at 1.99–2.30 Å
Volume 165.3 Å³ per formula unit, formation energy -30.78 eV per formula unit

Fe2P3O12
Space group R3 (No. 146), 102 atoms in the conventional cell
Cell: a = 8.007 Å, c = 21.552 Å
Fe ×3 at 0.0000 0.0000 0.6511; neighbours 6 O at 1.82–1.87 Å
Fe ×3 at 0.0000 0.0000 0.3488; neighbours 6 O at 1.84–1.88 Å
Fe ×3 at 0.3333 0.6667 0.5257; neighbours 6 O at 1.86–1.88 Å
Fe ×3 at 0.6667 0.3333 0.4709; neighbours 6 O at 1.95 Å
P ×9 at 0.9539 0.6186 0.5836; neighbours 4 O at 1.48–1.57 Å
P ×9 at 0.3209 0.9457 0.4155; neighbours 4 O at 1.49–1.57 Å
O ×9 at 0.4601 0.5798 0.3661; neighbours 1 P at 1.57 Å, 1 Fe at 1.82 Å
O ×9 at 0.4611 0.3245 0.5226; neighbours 1 P at 1.48 Å, 1 Fe at 1.96 Å
O ×9 at 0.2984 0.4727 0.5820; neighbours 1 P at 1.54 Å, 1 Fe at 1.88 Å
O ×9 at 0.4512 0.1580 0.4185; neighbours 1 P at 1.49 Å, 1 Fe at 1.95 Å
O ×9 at 0.5384 0.6924 0.4782; neighbours 1 P at 1.55 Å, 1 Fe at 1.86 Å
O ×9 at 0.7761 0.8869 0.3983; neighbours 1 P at 1.54 Å, 1 Fe at 1.88 Å
O ×9 at 0.5697 0.1140 0.6342; neighbours 1 P at 1.57 Å, 1 Fe at 1.84 Å
O ×9 at 0.9128 0.7790 0.6023; neighbours 1 P at 1.53 Å, 1 Fe at 1.87 Å
Volume 199.4 Å³ per formula unit, formation energy -30.95 eV per formula unit

FePO4
Space group Pc (No. 7), 24 atoms in the conventional cell
Cell: a = 8.462 Å, b = 4.893 Å, c = 8.667 Å, β = 93.01 °
Fe ×2 at 0.1136 0.5877 0.9994; neighbours 4 O at 1.84–1.87 Å
Fe ×2 at 0.6127 0.0781 0.7555; neighbours 4 O at 1.84–1.87 Å
P ×2 at 0.7352 0.5971 0.9466; neighbours 4 O at 1.52 Å
P ×2 at 0.2408 0.8941 0.6910; neighbours 4 O at 1.52 Å
O ×2 at 0.1637 0.8277 0.1606; neighbours 1 P at 1.53 Å, 1 Fe at 1.86 Å
O ×2 at 0.6340 0.3454 0.9076; neighbours 1 P at 1.53 Å, 1 Fe at 1.86 Å
O ×2 at 0.1490 0.7425 0.8112; neighbours 1 P at 1.52 Å, 1 Fe at 1.84 Å
O ×2 at 0.7467 0.7833 0.8050; neighbours 1 P at 1.54 Å, 1 Fe at 1.87 Å
O ×2 at 0.4118 0.9299 0.7505; neighbours 1 P at 1.52 Å, 1 Fe at 1.85 Å
O ×2 at 0.2335 0.7265 0.5412; neighbours 1 P at 1.53 Å, 1 Fe at 1.87 Å
O ×2 at 0.6554 0.2408 0.5713; neighbours 1 P at 1.53 Å, 1 Fe at 1.84 Å
O ×2 at 0.9002 0.4959 0.5029; neighbours 1 P at 1.52 Å, 1 Fe at 1.85 Å
Volume 89.6 Å³ per formula unit, formation energy -13.01 eV per formula unit

Fe2P2O9
Space group Pnma (No. 62), 52 atoms in the conventional cell
Cell: a = 13.583 Å, b = 6.126 Å, c = 7.616 Å
Fe ×4 at 0.3804 0.7500 0.8474; neighbours 6 O at 1.78–1.90 Å
Fe ×4 at 0.5000 0.5000 0.5000; neighbours 6 O at 1.94–2.03 Å
P ×4 at 0.4402 0.2500 0.8520; neighbours 4 O at 1.50–1.55 Å
P ×4 at 0.1969 0.7500 0.9152; neighbours 4 O at 1.51–1.59 Å
O ×8 at 0.8643 0.0462 0.0684; neighbours 1 P at 1.51 Å, 1 Fe at 1.94 Å
O ×4 at 0.9955 0.2500 0.8263; neighbours 1 P at 1.55 Å, 2 Fe at 2.02 Å
O ×4 at 0.4548 0.7500 0.6557; neighbours 3 Fe at 1.78–2.03 Å
O ×4 at 0.2591 0.7500 0.7380; neighbours 1 P at 1.59 Å, 1 Fe at 1.85 Å
O ×8 at 0.8708 0.4465 0.6460; neighbours 1 P at 1.53 Å, 1 Fe at 1.86 Å
O ×4 at 0.4902 0.7500 0.9951; neighbours 1 P at 1.50 Å, 1 Fe at 1.87 Å
O ×4 at 0.2105 0.2500 0.5363; neighbours 1 P at 1.56 Å, 1 Fe at 1.90 Å
Volume 158.5 Å³ per formula unit, formation energy -23.70 eV per formula unit

FeP4O12
Space group C2/c (No. 15), 68 atoms in the conventional cell
Cell: a = 13.228 Å, b = 7.408 Å, c = 10.191 Å, β = 118.38 °
Fe ×4 at 0.2500 0.2500 0.5000; neighbours 6 O at 1.98 Å
P ×8 at 0.4794 0.7399 0.9849; neighbours 4 O at 1.48–1.61 Å
P ×8 at 0.8260 0.4690 0.3221; neighbours 4 O at 1.48–1.60 Å
O ×8 at 0.4284 0.8922 0.8577; neighbours 2 P at 1.60 Å
O ×8 at 0.2257 0.5815 0.8369; neighbours 1 P at 1.48 Å, 1 Fe at 1.98 Å
O ×8 at 0.9191 0.2503 0.0759; neighbours 1 P at 1.48 Å, 1 Fe at 1.99 Å
O ×8 at 0.2530 0.4587 0.6251; neighbours 1 P at 1.48 Å, 1 Fe at 1.99 Å
O ×8 at 0.1091 0.7021 0.5782; neighbours 2 P at 1.58–1.60 Å
O ×8 at 0.9743 0.9294 0.3989; neighbours 1 P at 1.51 Å
Volume 219.7 Å³ per formula unit, formation energy -36.26 eV per formula unit

* * *

## FeP3O9 polymorphs (±8 kJ/mol)

A) Pccn, 164.0 Å³ per formula unit, relative energy 12.4 kJ/mol
   Fe: 6 O at 1.91–2.06 Å
   P: 4 O at 1.48–1.60 Å
   O: 1 to 2 P at 1.48–1.60 Å, 0 to 1 Fe at 1.91–2.06 Å
B) P-1, 154.4 Å³ per formula unit, relative energy 78.0 kJ/mol
   Fe: 6 O at 1.91–2.16 Å
   P: 4 O at 1.45–1.62 Å
   O: 1 to 2 P at 1.45–1.62 Å, 0 to 2 Fe at 1.91–2.16 Å
C) Cc, 155.9 Å³ per formula unit, relative energy 0.0 kJ/mol
   Fe: 6 O at 1.96–2.01 Å
   P: 4 O at 1.48–1.59 Å
   O: 1 to 2 P at 1.48–1.59 Å, 0 to 1 Fe at 1.96–2.01 Å

* * *

## Fe4P3O12 polymorphs (±7 meV/atom)

A) P2_12_12_1, 240.6 Å³ per formula unit, relative energy 71 meV/atom
   Fe: 4 to 6 O at 1.84–2.50 Å
   P: 4 O at 1.50–1.58 Å
   O: 1 P at 1.50–1.58 Å, 1 to 2 Fe at 1.84–2.50 Å
B) C2, 220.6 Å³ per formula unit, relative energy 5 meV/atom
   Fe: 4 to 6 O at 1.92–2.25 Å
   P: 4 O at 1.49–1.57 Å
   O: 1 P at 1.49–1.57 Å, 1 to 2 Fe at 1.92–2.25 Å
C) Cc, 220.8 Å³ per formula unit, relative energy 0 meV/atom
   Fe: 4 to 6 O at 1.90–2.39 Å
   P: 4 O at 1.50–1.57 Å
   O: 1 P at 1.50–1.57 Å, 1 to 2 Fe at 1.90–2.39 Å